Relaxed crystal structures (computed, from a machine-learned potential, ±0.05 eV per atom)

SnSb
Space group Fm-3m (No. 225), 8 atoms in the conventional cell
Cell: a = 6.059 Å
Sn ×4 at 0.0000 0.0000 0.5000; neighbours 6 Sb at 3.03 Å
Sb ×4 at 0.5000 0.5000 0.0000; neighbours 6 Sn at 3.03 Å
Volume 55.6 Å³ per formula unit, formation energy -0.04 eV per formula unit

Tm2NiSn6
Space group Cmmm (No. 65), 18 atoms in the conventional cell
Cell: a = 4.279 Å, b = 22.196 Å, c = 4.353 Å
Tm ×4 at 0.5000 0.8225 0.0000; neighbours 10 Sn at 3.11–3.40 Å, 6 Tm at 3.87–4.35 Å
Ni ×2 at 0.5000 0.5000 0.5000; neighbours 8 Sn at 2.66 Å
Sn ×4 at 0.5000 0.5697 0.0000; neighbours 2 Ni at 2.67 Å, 5 Sn at 3.05–3.10 Å, 2 Tm at 3.21 Å
Sn ×4 at 0.5000 0.9291 0.5000; neighbours 2 Ni at 2.66 Å, 5 Sn at 3.05–3.15 Å, 2 Tm at 3.21 Å
Sn ×4 at 0.0000 0.7949 0.5000; neighbours 2 Sn at 2.93 Å, 6 Tm at 3.11–3.40 Å
Volume 206.7 Å³ per formula unit, formation energy -4.85 eV per formula unit

LaClO2
Space group P-1 (No. 2), 8 atoms in the conventional cell
Cell: a = 3.841 Å, b = 6.018 Å, c = 6.677 Å, α = 75.52 °, β = 88.88 °, γ = 80.29 °
La ×2 at 0.1920 0.8432 0.2886; neighbours 6 O at 2.40–2.61 Å, 4 Cl at 2.90–3.85 Å
Cl ×2 at 0.7815 0.4766 0.2737; neighbours 4 La at 2.90–3.85 Å
O ×2 at 0.6193 0.0390 0.0669; neighbours 1 O at 1.50 Å, 3 La at 2.43–2.61 Å
O ×2 at 0.6564 0.9063 0.5103; neighbours 1 O at 1.49 Å, 3 La at 2.40–2.54 Å
Volume 73.6 Å³ per formula unit, formation energy -9.73 eV per formula unit

MnTeN2
Space group Pnma (No. 62), 16 atoms in the conventional cell
Cell: a = 5.411 Å, b = 5.951 Å, c = 8.029 Å
Mn ×4 at 0.5326 0.7500 0.6050; neighbours 4 N at 1.72–2.01 Å, 1 Te at 2.58 Å
Te ×4 at 0.4746 0.7500 0.0142; neighbours 1 N at 2.05 Å, 1 Mn at 2.58 Å
N ×4 at 0.5000 0.5000 0.5000; neighbours 2 Mn at 1.72 Å
N ×4 at 0.3124 0.2500 0.1971; neighbours 2 Mn at 1.80–2.01 Å, 1 Te at 2.05 Å
Volume 64.6 Å³ per formula unit, formation energy 1.97 eV per formula unit

Rb2Sb8O13
Space group P2_1/m (No. 11), 92 atoms in the conventional cell
Cell: a = 7.355 Å, b = 16.969 Å, c = 13.744 Å, β = 90.64 °
Rb ×2 at 0.4665 0.7500 0.3064; neighbours 8 O at 2.81–3.70 Å
Rb ×2 at 0.4523 0.2500 0.1728; neighbours 12 O at 2.96–3.67 Å
Rb ×2 at 0.0254 0.7500 0.9660; neighbours 8 O at 2.84–3.72 Å
Rb ×2 at 0.9509 0.7500 0.4653; neighbours 10 O at 2.93–3.33 Å
Sb ×4 at 0.4851 0.8623 0.5836; neighbours 3 O at 1.95–1.99 Å
Sb ×4 at 0.9911 0.1191 0.2971; neighbours 3 O at 1.96 Å
Sb ×4 at 0.7201 0.9385 0.3769; neighbours 3 O at 1.97–1.99 Å
Sb ×4 at 0.6750 0.4465 0.1380; neighbours 4 O at 1.96–2.45 Å
Sb ×4 at 0.8236 0.4425 0.5814; neighbours 4 O at 1.98–2.30 Å
Sb ×4 at 0.2272 0.4499 0.0862; neighbours 3 O at 1.96–1.99 Å
Sb ×4 at 0.9919 0.3630 0.7923; neighbours 3 O at 1.96 Å
Sb ×4 at 0.4836 0.6352 0.0703; neighbours 3 O at 1.97 Å
O ×4 at 0.0775 0.3740 0.1619; neighbours 2 Sb at 1.97–1.99 Å, 2 Rb at 2.84–3.47 Å
O ×4 at 0.5761 0.9333 0.8187; neighbours 2 Sb at 1.96 Å, 1 Rb at 3.12 Å
O ×4 at 0.2611 0.6269 0.7496; neighbours 2 Sb at 1.96–2.04 Å, 1 Rb at 3.15 Å
O ×4 at 0.7151 0.6397 0.0000; neighbours 2 Sb at 1.97 Å, 2 Rb at 2.99–3.25 Å
O ×4 at 0.3285 0.8564 0.9525; neighbours 2 Sb at 1.97 Å, 2 Rb at 2.88–2.98 Å
O ×4 at 0.2361 0.6348 0.5325; neighbours 2 Sb at 1.95–2.09 Å, 1 Rb at 3.01 Å
O ×4 at 0.8347 0.1452 0.6762; neighbours 2 Sb at 1.96–1.98 Å, 2 Rb at 2.85–3.08 Å
O ×4 at 0.4142 0.3565 0.5500; neighbours 2 Sb at 1.99 Å, 2 Rb at 2.81–3.24 Å
O ×2 at 0.5239 0.2500 0.9090; neighbours 2 Sb at 1.97 Å, 3 Rb at 2.96–3.72 Å
O ×4 at 0.9943 0.0033 0.3045; neighbours 2 Sb at 1.97–2.30 Å
O ×2 at 0.9790 0.2500 0.8209; neighbours 2 Sb at 1.96 Å, 2 Rb at 2.93–3.70 Å
O ×2 at 0.5000 0.0000 0.0000; neighbours 2 Sb at 2.45 Å
O ×4 at 0.7822 0.8564 0.2819; neighbours 2 Sb at 1.96 Å, 2 Rb at 2.96–3.33 Å
O ×4 at 0.9279 0.9226 0.4662; neighbours 2 Sb at 1.97 Å, 1 Rb at 2.93 Å
O ×2 at 0.4939 0.2500 0.3872; neighbours 2 Sb at 1.95 Å, 1 Rb at 2.96 Å
Volume 428.8 Å³ per formula unit, formation energy -36.00 eV per formula unit

Ni5LaH6
Space group P6mm (No. 183), 12 atoms in the conventional cell
Cell: a = 5.433 Å, c = 4.059 Å
La ×1 at 0.0000 0.0000 0.8943; neighbours 12 H at 2.51–3.12 Å
Ni ×2 at 0.3333 0.6667 0.9926; neighbours 3 H at 1.70 Å
Ni ×3 at 0.5000 0.0000 0.5018; neighbours 4 H at 1.66 Å
H ×6 at 0.2053 0.4107 0.2894; neighbours 3 Ni at 1.66–1.70 Å, 2 La at 2.51–3.12 Å
Volume 103.8 Å³ per formula unit, formation energy -1.76 eV per formula unit